M2Re3Si5 in P4/mnc (No. 128): M = Tb, Dy, Ho, Er and Tm (computed, ±5 kJ/mol per atom)

Tb2Re3Si5: a 10.920 Å; c 5.493 Å; volume per formula unit 163.8 Å³; energy of formation -567 kJ/mol. Dy2Re3Si5: a 10.912 Å; c 5.472 Å; volume per formula unit 162.9 Å³; energy of formation -567 kJ/mol. Ho2Re3Si5: a 10.904 Å; c 5.456 Å; volume per formula unit 162.2 Å³; energy of formation -564 kJ/mol. Er2Re3Si5: a 10.896 Å; c 5.442 Å; volume per formula unit 161.5 Å³; energy of formation -561 kJ/mol. Tm2Re3Si5: a 10.889 Å; c 5.428 Å; volume per formula unit 160.9 Å³; energy of formation -549 kJ/mol.


E2Rh9B6 in P6/mmm (No. 191): E = Tb, Dy, Ho, Er, Tm and Lu (±0.05 eV per atom)

- Tb2Rh9B6: a 5.548 Å, c 8.493 Å, formation energy from the elements −10.38 eV per formula unit
- Dy2Rh9B6: a 5.542 Å, c 8.492 Å, formation energy from the elements −10.40 eV per formula unit
- Ho2Rh9B6: a 5.537 Å, c 8.490 Å, formation energy from the elements −10.38 eV per formula unit
- Er2Rh9B6: a 5.532 Å, c 8.490 Å, formation energy from the elements −10.33 eV per formula unit
- Tm2Rh9B6: a 5.528 Å, c 8.488 Å, formation energy from the elements −10.22 eV per formula unit
- Lu2Rh9B6: a 5.517 Å, c 8.490 Å, formation energy from the elements −10.10 eV per formula unit


A2Ru3Ga9 in Cmcm (No. 63): A = Ce, Sm, Tb, Dy, Er and Tm (±5 kJ/mol per atom)

{"compound": "Ce2Ru3Ga9", "a (Å)": "12.921", "b (Å)": "7.587", "c (Å)": "9.672", "volume per formula unit (Å³)": "237.0", "A–Ga distance (Å)": "3.06", "formation energy (kJ/mol)": "-867"}
{"compound": "Sm2Ru3Ga9", "a (Å)": "12.798", "b (Å)": "7.531", "c (Å)": "9.696", "volume per formula unit (Å³)": "233.6", "A–Ga distance (Å)": "3.02", "formation energy (kJ/mol)": "-841"}
{"compound": "Tb2Ru3Ga9", "a (Å)": "12.757", "b (Å)": "7.502", "c (Å)": "9.629", "volume per formula unit (Å³)": "230.4", "A–Ga distance (Å)": "3.00", "formation energy (kJ/mol)": "-839"}
{"compound": "Dy2Ru3Ga9", "a (Å)": "12.748", "b (Å)": "7.489", "c (Å)": "9.611", "volume per formula unit (Å³)": "229.4", "A–Ga distance (Å)": "3.00", "formation energy (kJ/mol)": "-838"}
{"compound": "Er2Ru3Ga9", "a (Å)": "12.724", "b (Å)": "7.471", "c (Å)": "9.583", "volume per formula unit (Å³)": "227.7", "A–Ga distance (Å)": "2.99", "formation energy (kJ/mol)": "-827"}
{"compound": "Tm2Ru3Ga9", "a (Å)": "12.708", "b (Å)": "7.467", "c (Å)": "9.574", "volume per formula unit (Å³)": "227.1", "A–Ga distance (Å)": "2.98", "formation energy (kJ/mol)": "-812"}


Q2Si2O7 in P2_1/c (No. 14): Q = Nd, Sm, Eu and Gd (±0.03 eV per atom)

compound: Nd2Si2O7, Sm2Si2O7, Eu2Si2O7, Gd2Si2O7
a (Å): 6.628, 6.573, 6.549, 6.524
b (Å): 6.686, 6.654, 6.637, 6.611
c (Å): 12.709, 12.597, 12.539, 12.471
β (°): 108.5, 108.2, 108.0, 107.7
volume per formula unit (Å³): 133.6, 130.8, 129.6, 128.1
formation energy (eV per formula unit): -39.31, -39.21, -37.43, -39.27


G2SiSeO4 in Pbcm (No. 57): G = La, Ce, Nd, Sm, Tb, Dy, Ho and Er

| compound | a (Å) | b (Å) | c (Å) | volume per formula unit (Å³) | G–O distance (Å) | energy of formation (eV per formula unit) |
| --- | --- | --- | --- | --- | --- | --- |
| La2SiSeO4 | 6.264 | 7.291 | 11.135 | 127.1 | 2.49 | -27.32 |
| Ce2SiSeO4 | 6.212 | 7.216 | 11.052 | 123.8 | 2.48 | -27.16 |
| Nd2SiSeO4 | 6.144 | 7.127 | 10.944 | 119.8 | 2.45 | -26.95 |
| Sm2SiSeO4 | 6.093 | 7.060 | 10.871 | 116.9 | 2.42 | -26.82 |
| Tb2SiSeO4 | 6.018 | 6.954 | 10.758 | 112.5 | 2.36 | -26.93 |
| Dy2SiSeO4 | 5.998 | 6.927 | 10.737 | 111.5 | 2.35 | -26.94 |
| Ho2SiSeO4 | 5.974 | 6.896 | 10.701 | 110.2 | 2.33 | -27.00 |
| Er2SiSeO4 | 5.957 | 6.874 | 10.674 | 109.3 | 2.32 | -27.03 |


R2Te3 in I-42d (No. 122): R = La, Ce, Pr and Sm

| compound | a (Å) | c (Å) | formation energy (eV per formula unit) |
| --- | --- | --- | --- |
| La2Te3 | 9.558 | 28.789 | -9.14 |
| Ce2Te3 | 9.464 | 28.545 | -8.77 |
| Pr2Te3 | 9.392 | 28.334 | -8.60 |
| Sm2Te3 | 9.302 | 28.084 | -8.30 |